# Mg14CuFeO16 polymorphs (computed, machine-learned potential, ±20 kJ/mol)

1) P4/mmm, 295.3 Å³ per formula unit, energy above the lowest 12.8 kJ/mol; a = 8.413 Å, c = 4.172 Å
   Mg: 6 O at 2.05–2.12 Å
   Fe: 6 O at 2.09–2.11 Å
   Cu: 6 O at 2.09–2.15 Å
   O: 4 to 6 Mg at 2.05–2.12 Å, 0 to 2 Fe at 2.09–2.11 Å, 0 to 2 Cu at 2.09–2.15 Å

2) Pmmm, 295.7 Å³ per formula unit, energy above the lowest 0.0 kJ/mol; a = 4.177 Å, b = 8.404 Å, c = 8.422 Å
   Mg: 6 O at 2.05–2.14 Å
   Fe: 6 O at 1.98–2.12 Å
   Cu: 6 O at 2.09–2.23 Å
   O: 4 to 6 Mg at 2.05–2.14 Å, 0 to 2 Fe at 1.98–2.12 Å, 0 to 2 Cu at 2.09–2.23 Å


# Mg14CuHfO16 polymorphs (±7 meV/atom)

a) Pmmm, 306.5 Å³ per formula unit, energy above the lowest 0 meV/atom
   Hf: 6 O at 2.04–2.20 Å
   Mg: 6 O at 1.99–2.27 Å
   Cu: 6 O at 2.11–2.27 Å
   O: 4 to 6 Mg at 1.99–2.27 Å, 0 to 2 Cu at 2.11–2.27 Å, 0 to 2 Hf at 2.04–2.20 Å

b) P4/mmm, 305.4 Å³ per formula unit, energy above the lowest 3 meV/atom
   Hf: 6 O at 2.11–2.14 Å
   Mg: 6 O at 1.99–2.22 Å
   Cu: 6 O at 2.11–2.27 Å
   O: 4 to 6 Mg at 1.99–2.22 Å, 0 to 2 Cu at 2.11–2.27 Å, 0 to 2 Hf at 2.11–2.14 Å


# Mg14CuNiO16 polymorphs (±20 kJ/mol)

1) Pmmm, 293.2 Å³ per formula unit, relative energy 0.0 kJ/mol
   Mg: 6 O at 2.05–2.13 Å
   Cu: 6 O at 2.03–2.18 Å
   Ni: 6 O at 2.04–2.11 Å
   O: 0 to 2 Cu at 2.03–2.18 Å, 4 to 6 Mg at 2.05–2.13 Å, 0 to 2 Ni at 2.04–2.11 Å
2) Pmmm, 293.2 Å³ per formula unit, relative energy 5.5 kJ/mol
   Mg: 6 O at 2.02–2.13 Å
   Cu: 6 O at 2.03–2.20 Å
   Ni: 6 O at 2.06–2.14 Å
   O: 4 to 6 Mg at 2.02–2.13 Å, 0 to 2 Cu at 2.03–2.20 Å, 0 to 2 Ni at 2.06–2.14 Å